# Crystal structures of LiMg6Zr (computed, from a machine-learned potential, ±7 meV/atom)

1) P-6m2, 177.3 Å³ per formula unit, energy above the lowest 3 meV/atom
   Li: 12 Mg at 3.12–3.19 Å
   Mg: 2 Li at 3.12 Å, 8 Mg at 3.13–3.21 Å, 2 Zr at 3.19 Å
   Mg: 2 Zr at 3.10 Å, 8 Mg at 3.13–3.25 Å, 2 Li at 3.19 Å
   Zr: 12 Mg at 3.10–3.19 Å

2) P4/mmm, 176.4 Å³ per formula unit, energy above the lowest 0 meV/atom
   Li: 12 Mg at 3.14–3.19 Å
   Mg: 8 Mg at 3.13 Å, 2 Li at 3.19 Å, 2 Zr at 3.19 Å
   Mg: 2 Zr at 3.11 Å, 8 Mg at 3.13–3.23 Å, 2 Li at 3.14 Å
   Zr: 12 Mg at 3.11–3.19 Å, 2 Zr at 4.33 Å

---

# Crystal structures of LiMgCr3S6O24 (±5 kcal/mol)

a) P1, 425.3 Å³ per formula unit, relative energy 1.4 kcal/mol; a = 8.147 Å, b = 8.167 Å, c = 8.726 Å, α = 90.4 °, β = 117.7 °, γ = 119.6 °
   Li: 4 O at 1.95–2.01 Å
   Mg: 6 O at 2.00–2.11 Å
   Cr: 6 O at 1.93–2.01 Å
   S: 4 O at 1.43–1.51 Å
   O: 1 S at 1.43–1.51 Å, 0 to 1 Cr at 1.93–2.01 Å, 0 to 1 Li at 1.95–2.01 Å, 0 to 1 Mg at 2.00–2.11 Å
b) P-1, 422.6 Å³ per formula unit, relative energy 0.0 kcal/mol; a = 8.133 Å, b = 8.758 Å, c = 11.931 Å, α = 96.1 °, β = 90.1 °, γ = 90.1 °
   Li: 4 O at 1.88–2.13 Å
   Mg: 6 O at 1.99–2.08 Å
   Cr: 6 O at 1.93–2.01 Å
   S: 4 O at 1.44–1.52 Å
   O: 1 S at 1.44–1.52 Å, 0 to 1 Cr at 1.93–2.01 Å, 0 to 1 Mg at 1.99–2.08 Å, 0 to 1 Li at 1.88–2.13 Å

---

# Crystal structures of LiMgHg2 (±3 kJ/mol)

A) P4/mmm, 74.8 Å³ per formula unit, relative energy 1.0 kJ/mol
   Li: 8 Hg at 2.90 Å, 4 Mg at 3.33 Å
   Mg: 8 Hg at 2.90 Å, 4 Li at 3.33 Å, 2 Mg at 3.37 Å
   Hg: 4 Mg at 2.90 Å, 4 Li at 2.90 Å
B) Fm-3m, 74.7 Å³ per formula unit, relative energy 0.0 kJ/mol
   Li: 8 Hg at 2.89 Å, 6 Mg at 3.34 Å
   Mg: 8 Hg at 2.89 Å, 6 Li at 3.34 Å
   Hg: 4 Mg at 2.89 Å, 4 Li at 2.89 Å

---

# Crystal structures of LiMgN (±0.5 kcal/mol)

A) Pnma, 30.8 Å³ per formula unit, energy above the lowest 0.3 kcal/mol
   Li: 4 N at 2.13–2.38 Å
   Mg: 4 N at 2.09–2.15 Å
   N: 4 Mg at 2.09–2.15 Å, 4 Li at 2.13–2.38 Å

B) F-43m, 30.4 Å³ per formula unit, energy above the lowest 0.0 kcal/mol
   Li: 4 N at 2.15 Å
   Mg: 4 N at 2.15 Å
   N: 4 Li at 2.15 Å, 4 Mg at 2.15 Å

---

# Crystal structures of LiMgP (±7 meV/atom)

1) F-43m, 53.2 Å³ per formula unit, relative energy 368 meV/atom; a = 5.968 Å
   Li (0.000, 0.000, 0.500): 4 Mg at 2.58 Å
   Mg (0.250, 0.750, 0.750): 4 P at 2.58 Å, 4 Li at 2.58 Å
   P (0.500, 0.000, 0.500): 4 Mg at 2.58 Å

2) F-43m, 53.0 Å³ per formula unit, relative energy 0 meV/atom; a = 5.962 Å
   Li (0.250, 0.250, 0.250): 4 P at 2.58 Å, 6 Mg at 2.98 Å
   Mg (0.750, 0.750, 0.750): 4 P at 2.58 Å, 6 Li at 2.98 Å
   P (0.000, 0.000, 0.000): 4 Mg at 2.58 Å, 4 Li at 2.58 Å

3) F-43m, 46.7 Å³ per formula unit, relative energy 375 meV/atom; a = 5.715 Å
   Li (0.000, 0.000, 0.000): 4 Mg at 2.47 Å, 4 P at 2.47 Å
   Mg (0.750, 0.750, 0.750): 4 Li at 2.47 Å, 6 P at 2.86 Å
   P (0.750, 0.750, 0.250): 4 Li at 2.47 Å, 6 Mg at 2.86 Å

---

# Crystal structures of LiMn16O32 (±30 kJ/mol)

A) Pm, 535.4 Å³ per formula unit, energy above the lowest 0.0 kJ/mol; a = 9.460 Å, b = 5.710 Å, c = 9.915 Å, β = 91.3 °
   Li: 2 O at 1.99 Å
   Mn: 6 O at 1.87–1.95 Å
   O: 3 Mn at 1.87–1.95 Å, 0 to 1 Li at 1.99 Å
B) Cm, 514.2 Å³ per formula unit, energy above the lowest 542.2 kJ/mol; a = 10.018 Å, b = 5.608 Å, c = 18.484 Å, β = 98.0 °
   Li: 4 O at 1.89–1.96 Å
   Mn: 4 to 6 O at 1.74–2.28 Å, 0 to 2 Mn at 2.70–2.81 Å
   O: 2 to 4 Mn at 1.74–2.28 Å, 0 to 1 Li at 1.89–1.96 Å